# Relaxed crystal structures (computed, ±5 kJ/mol per atom)

### TmAlB4
Space group Pbam (No. 55), 24 atoms in the conventional cell
Cell: a = 5.905 Å, b = 11.437 Å, c = 3.483 Å
Tm ×4 at 0.1291 0.8494 0.0000
Al ×4 at 0.1386 0.5901 0.0000
B ×4 at 0.2908 0.6875 0.5000
B ×4 at 0.3674 0.5309 0.5000
B ×4 at 0.3855 0.9527 0.5000
B ×4 at 0.4739 0.8068 0.5000
Volume 58.8 Å³ per formula unit, formation energy -324 kJ/mol

---

### TiSb
Space group P6_3/mmc (No. 194), 4 atoms in the conventional cell
Cell: a = 3.747 Å, c = 7.140 Å
Ti ×2 at 0.6667 0.3333 0.7500
Sb ×2 at 0.0000 0.0000 0.5000
Volume 43.4 Å³ per formula unit, formation energy -56 kJ/mol
Same arrangement of atoms: TiO

---

### PrY
Space group P-6m2 (No. 187), 2 atoms in the conventional cell
Cell: a = 3.630 Å, c = 5.853 Å
Pr ×1 at 0.0000 0.0000 0.0000
Y ×1 at 0.3333 0.6667 0.5000
Volume 66.8 Å³ per formula unit, formation energy 5 kJ/mol
Same arrangement of atoms: EuEr, MoOs, NaCu, CaLa

---

### Li3NiN2
Space group Ia-3 (No. 206), 96 atoms in the conventional cell
Cell: a = 9.440 Å
Li ×48 at 0.6145 0.6427 0.8736
Ni ×16 at 0.1177 0.1177 0.1177
N ×8 at 0.0000 0.0000 0.0000
N ×24 at 0.2500 0.2243 0.0000
Volume 52.6 Å³ per formula unit, formation energy -127 kJ/mol
Same arrangement of atoms: Na3YN2, Li3MnN2, Li3CuN2, Li3ScN2

---

### MnH14B2N2
Space group Pbca (No. 61), 152 atoms in the conventional cell
Cell: a = 8.574 Å, b = 9.149 Å, c = 16.931 Å
Mn ×8 at 0.0325 0.1450 0.3755
B ×8 at 0.2925 0.0932 0.3661
B ×8 at 0.8348 0.9592 0.3873
H ×8 at 0.9040 0.3432 0.4773
H ×8 at 0.0867 0.3837 0.4637
H ×8 at 0.0390 0.2553 0.5264
H ×8 at 0.8732 0.3567 0.3007
H ×8 at 0.9348 0.2481 0.2307
H ×8 at 0.0515 0.3699 0.2687
H ×8 at 0.2827 0.2270 0.3689
H ×8 at 0.4250 0.0552 0.3559
H ×8 at 0.2399 0.0431 0.4281
H ×8 at 0.2100 0.0487 0.3110
H ×8 at 0.8718 0.0153 0.3235
H ×8 at 0.7103 0.0096 0.4070
H ×8 at 0.8339 0.8278 0.3780
H ×8 at 0.9325 0.9873 0.4389
N ×8 at 0.0123 0.2987 0.4728
N ×8 at 0.9664 0.2968 0.2822
Volume 166.0 Å³ per formula unit, formation energy -432 kJ/mol

---

### Gd3Au3Sb4
Space group I-43d (No. 220), 40 atoms in the conventional cell
Cell: a = 9.827 Å
Gd ×12 at 0.7500 0.3750 0.5000
Sb ×16 at 0.4129 0.5871 0.0871
Au ×12 at 0.2500 0.3750 0.0000
Volume 237.3 Å³ per formula unit, formation energy -909 kJ/mol
Same arrangement of atoms: Pr3Pt3Sb4, Er3Cu3Sb4, U3Rh3Sb4, La3Cu3Sb4

---

### CuMn2O4
Space group Cm (No. 8), 168 atoms in the conventional cell
Cell: a = 10.674 Å, b = 5.741 Å, c = 29.009 Å, β = 95.40 °
Mn: neighbours 4 to 6 O at 1.89–2.23 Å
Cu: neighbours 4 to 6 O at 1.96–2.37 Å
O: neighbours 2 to 4 Mn at 1.89–2.23 Å, 0 to 2 Cu at 1.96–2.37 Å
Volume 73.7 Å³ per formula unit, formation energy -1124 kJ/mol

---

### Li9Co5Mn2O16
Space group C2/m (No. 12), 64 atoms in the conventional cell
Cell: a = 19.044 Å, b = 2.831 Å, c = 9.887 Å, β = 93.75 °
Li ×4 at 0.3916 0.0000 0.0623
Li ×4 at 0.3796 0.5000 0.8104
Li ×4 at 0.1174 0.0000 0.6797
Li ×4 at 0.3780 0.0000 0.5588
Li ×2 at 0.5000 0.5000 0.0000
Mn ×4 at 0.2510 0.5000 0.1276
Co ×4 at 0.4977 0.0000 0.7530
Co ×4 at 0.2482 0.5000 0.6150
Co ×2 at 0.0000 0.0000 0.5000
O ×4 at 0.3078 0.0000 0.2005
O ×4 at 0.0597 0.5000 0.1078
O ×4 at 0.3030 0.5000 0.9627
O ×4 at 0.0543 0.0000 0.8294
O ×4 at 0.3041 0.0000 0.7283
O ×4 at 0.0521 0.5000 0.5907
O ×4 at 0.3153 0.5000 0.4682
O ×4 at 0.0540 0.0000 0.3430
Volume 266.0 Å³ per formula unit, formation energy -5587 kJ/mol


# Relaxed crystal structure (±0.05 eV/atom)

Pm3Tl
Space group Pm-3m (No. 221), 4 atoms in the conventional cell
Cell: a = 4.852 Å
Pm ×3 at 0.5000 0.0000 0.0000; neighbours 14 Pm at 3.43–4.85 Å, 4 Tl at 3.43 Å
Tl ×1 at 0.5000 0.5000 0.5000; neighbours 12 Pm at 3.43 Å
Volume 114.2 Å³ per formula unit, formation energy -0.348 eV/atom
Same arrangement of atoms: Pr3Sn, Y3P, Pr3Tl, Th3Au